Relaxed crystal structure (computed, ±0.03 eV/atom)

### Bi4B6O15
Space group C2/c (No. 15), 100 atoms in the conventional cell
Cell: a = 11.741 Å, b = 4.520 Å, c = 19.265 Å, β = 98.18 °
Bi ×8; neighbours 7 O at 2.17–2.81 Å
Bi ×8; neighbours 8 O at 2.24–2.80 Å
B ×8; neighbours 4 O at 1.46–1.49 Å
B ×8; neighbours 4 O at 1.43–1.48 Å
B ×8; neighbours 4 O at 1.43–1.53 Å
O ×8; neighbours 2 B at 1.47–1.49 Å, 1 Bi at 2.33 Å
O ×8; neighbours 2 B at 1.43–1.47 Å, 1 Bi at 2.68 Å
O ×8; neighbours 1 B at 1.43 Å, 3 Bi at 2.17–2.81 Å
O ×8; neighbours 2 B at 1.45 Å, 1 Bi at 2.38 Å
O ×8; neighbours 1 B at 1.47 Å, 3 Bi at 2.24–2.57 Å
O ×8; neighbours 1 B at 1.48 Å, 3 Bi at 2.24–2.62 Å
O ×8; neighbours 2 B at 1.52 Å, 2 Bi at 2.48–2.80 Å
O ×4; neighbours 2 B at 1.48 Å, 2 Bi at 2.45 Å
Volume 253.0 Å³ per formula unit, formation energy -2.140 eV/atom


Relaxed crystal structures (±0.05 eV per atom)

Li3Fe3TiO8
Space group R-3m (No. 166), 45 atoms in the conventional cell
Cell: a = 5.882 Å, c = 14.491 Å
Li ×9; neighbours 6 O at 2.15 Å
Ti ×3; neighbours 6 O at 1.95 Å
Fe ×9; neighbours 6 O at 2.02–2.03 Å
O ×6; neighbours 3 Fe at 2.02 Å, 3 Li at 2.16 Å
O ×18; neighbours 1 Ti at 1.95 Å, 2 Fe at 2.03 Å, 2 Li at 2.15 Å
Volume 144.7 Å³ per formula unit, formation energy -32.76 eV per formula unit

---

NaLiVO2F2
Space group P2_1/m (No. 11), 14 atoms in the conventional cell
Cell: a = 6.452 Å, b = 3.805 Å, c = 6.915 Å, β = 117.65 °
Na ×2; neighbours 5 F at 2.17–2.47 Å, 2 O at 2.35–2.82 Å
Li ×2; neighbours 1 F at 1.88 Å, 3 O at 1.97–2.06 Å
V ×2; neighbours 4 O at 1.70–2.02 Å, 2 F at 1.92–2.04 Å
O ×2; neighbours 3 V at 1.94–2.02 Å, 1 Na at 2.82 Å
O ×2; neighbours 1 V at 1.70 Å, 3 Li at 1.97–2.06 Å, 1 Na at 2.35 Å
F ×2; neighbours 1 V at 1.92 Å, 2 Na at 2.18 Å
F ×2; neighbours 1 Li at 1.88 Å, 1 V at 2.04 Å, 3 Na at 2.17–2.47 Å
Volume 75.2 Å³ per formula unit, formation energy -19.14 eV per formula unit

---

ZnBi2GeO6
Space group P1 (No. 1), 10 atoms in the conventional cell
Cell: a = 5.483 Å, b = 5.494 Å, c = 5.572 Å, α = 117.43 °, β = 96.01 °, γ = 114.93 °
Zn ×1; neighbours 4 O at 1.96–2.00 Å
Ge ×1; neighbours 6 O at 1.83–1.99 Å
Bi ×1; neighbours 6 O at 2.15–2.75 Å
Bi ×1; neighbours 6 O at 2.15–2.77 Å
O ×1; neighbours 1 Ge at 1.84 Å, 2 Bi at 2.19–2.65 Å
O ×1; neighbours 1 Zn at 1.96 Å, 1 Ge at 1.99 Å, 2 Bi at 2.18–2.71 Å
O ×1; neighbours 1 Ge at 1.83 Å, 2 Bi at 2.18–2.70 Å
O ×1; neighbours 1 Zn at 1.96 Å, 1 Ge at 1.99 Å, 2 Bi at 2.19–2.66 Å
O ×1; neighbours 1 Ge at 1.90 Å, 1 Zn at 2.00 Å, 2 Bi at 2.15–2.77 Å
O ×1; neighbours 1 Ge at 1.90 Å, 1 Zn at 1.99 Å, 2 Bi at 2.15–2.75 Å
Volume 125.5 Å³ per formula unit, formation energy -15.33 eV per formula unit

---

CsCaH3
Space group Pm-3m (No. 221), 5 atoms in the conventional cell
Cell: a = 4.567 Å
Cs ×1; neighbours 12 H at 3.23 Å
Ca ×1; neighbours 6 H at 2.28 Å
H ×3; neighbours 2 Ca at 2.28 Å, 4 Cs at 3.23 Å
Volume 95.2 Å³ per formula unit, formation energy -2.48 eV per formula unit

---

MgV8O8F8
Space group P1 (No. 1), 25 atoms in the conventional cell
Cell: a = 4.854 Å, b = 5.550 Å, c = 10.134 Å, α = 95.79 °, β = 90.53 °, γ = 92.64 °
Mg ×1; neighbours 2 F at 1.91–1.96 Å, 4 O at 1.99–2.04 Å
V ×1; neighbours 3 O at 1.92–2.06 Å, 3 F at 1.98–2.19 Å
V ×1; neighbours 4 O at 1.96–2.14 Å, 2 F at 2.01–2.03 Å
V ×1; neighbours 3 O at 1.96–1.98 Å, 3 F at 2.02–2.05 Å
V ×1; neighbours 4 O at 1.88–2.17 Å, 2 F at 2.00–2.33 Å
V ×1; neighbours 3 O at 1.80–2.07 Å, 3 F at 2.02–2.23 Å
V ×1; neighbours 3 O at 1.84–2.01 Å, 3 F at 2.06–2.12 Å, 1 V at 2.85 Å
V ×1; neighbours 4 F at 2.04–2.16 Å, 2 O at 2.06–2.09 Å
V ×1; neighbours 4 F at 2.01–2.06 Å, 2 O at 2.10 Å, 1 V at 2.85 Å
O ×1; neighbours 3 V at 1.80–2.11 Å
O ×1; neighbours 3 V at 1.96–1.98 Å
O ×1; neighbours 3 V at 1.96–2.06 Å, 1 Mg at 2.03 Å
O ×1; neighbours 3 V at 1.92–2.17 Å, 1 Mg at 1.99 Å
O ×1; neighbours 3 V at 1.94–2.09 Å, 1 Mg at 2.03 Å
O ×1; neighbours 3 V at 1.88–2.01 Å
O ×1; neighbours 3 V at 1.99–2.14 Å, 1 Mg at 2.04 Å
O ×1; neighbours 3 V at 1.84–2.10 Å
F ×1; neighbours 3 V at 2.00–2.12 Å
F ×1; neighbours 1 Mg at 1.96 Å, 3 V at 2.09–2.19 Å
F ×1; neighbours 3 V at 2.03–2.06 Å
F ×1; neighbours 3 V at 1.99–2.03 Å
F ×1; neighbours 3 V at 2.01–2.05 Å
F ×1; neighbours 3 V at 2.02–2.06 Å
F ×1; neighbours 3 V at 1.98–2.06 Å
F ×1; neighbours 1 Mg at 1.91 Å, 3 V at 2.11–2.33 Å
Volume 271.3 Å³ per formula unit, formation energy -67.57 eV per formula unit

---

RbRe3Br10
Space group C2/m (No. 12), 56 atoms in the conventional cell
Cell: a = 14.546 Å, b = 10.791 Å, c = 10.206 Å, β = 91.92 °
Rb ×4; neighbours 12 Br at 3.30–4.25 Å
Re ×8; neighbours 5 Br at 2.43–2.81 Å, 2 Re at 2.44–2.47 Å
Re ×4; neighbours 2 Re at 2.47 Å, 5 Br at 2.48–2.69 Å
Br ×8; neighbours 1 Re at 2.43 Å, 1 Rb at 3.34 Å
Br ×4; neighbours 1 Re at 2.48 Å, 2 Rb at 3.68 Å
Br ×4; neighbours 1 Re at 2.69 Å, 2 Rb at 3.30 Å
Br ×8; neighbours 2 Re at 2.54 Å, 2 Rb at 3.96–4.25 Å
Br ×8; neighbours 2 Re at 2.50–2.81 Å
Br ×4; neighbours 2 Re at 2.53 Å
Br ×4; neighbours 1 Re at 2.48 Å, 2 Rb at 3.59 Å
Volume 400.2 Å³ per formula unit, formation energy -8.64 eV per formula unit

---

MgTi3Nb3O12
Space group P1 (No. 1), 19 atoms in the conventional cell
Cell: a = 5.597 Å, b = 5.788 Å, c = 7.386 Å, α = 68.15 °, β = 70.69 °, γ = 75.97 °
Mg ×1; neighbours 6 O at 1.89–2.07 Å
Ti ×1; neighbours 6 O at 1.88–2.18 Å, 1 Nb at 2.77 Å
Ti ×1; neighbours 6 O at 1.89–2.12 Å, 1 Nb at 2.77 Å
Ti ×1; neighbours 6 O at 1.80–2.62 Å
Nb ×1; neighbours 6 O at 1.99–2.11 Å, 1 Nb at 2.74 Å
Nb ×1; neighbours 6 O at 1.97–2.14 Å, 1 Ti at 2.77 Å
Nb ×1; neighbours 6 O at 2.02–2.13 Å, 1 Nb at 2.74 Å, 1 Ti at 2.77 Å
O ×1; neighbours 1 Ti at 1.88 Å, 2 Nb at 1.99–2.09 Å
O ×1; neighbours 1 Ti at 1.97 Å, 2 Nb at 1.99–2.13 Å
O ×1; neighbours 2 Nb at 2.05–2.08 Å, 1 Ti at 2.05 Å, 1 Mg at 2.07 Å
O ×1; neighbours 3 Ti at 1.87–2.18 Å, 1 Mg at 2.05 Å
O ×1; neighbours 1 Ti at 1.91 Å, 2 Nb at 2.02–2.11 Å
O ×1; neighbours 2 Ti at 2.02–2.06 Å, 1 Mg at 2.07 Å, 1 Nb at 2.09 Å
O ×1; neighbours 1 Mg at 2.04 Å, 2 Nb at 2.05–2.14 Å, 1 Ti at 2.10 Å
O ×1; neighbours 2 Ti at 1.89–1.96 Å, 1 Nb at 1.97 Å
O ×1; neighbours 1 Ti at 1.95 Å, 2 Nb at 2.03–2.13 Å
O ×1; neighbours 1 Mg at 1.98 Å, 1 Ti at 2.06 Å, 2 Nb at 2.07–2.13 Å
O ×1; neighbours 2 Ti at 1.80–2.11 Å, 1 Nb at 2.11 Å
O ×1; neighbours 1 Mg at 1.89 Å, 1 Nb at 2.01 Å, 2 Ti at 2.08–2.62 Å
Volume 207.6 Å³ per formula unit, formation energy -54.79 eV per formula unit

---

LiNbP4O12
Space group P2_1 (No. 4), 36 atoms in the conventional cell
Cell: a = 7.098 Å, b = 8.209 Å, c = 7.464 Å, β = 94.98 °
Li ×2; neighbours 4 O at 1.84–2.27 Å
Nb ×2; neighbours 7 O at 2.14–2.31 Å
P ×2; neighbours 4 O at 1.47–1.62 Å
P ×2; neighbours 4 O at 1.48–1.59 Å
P ×2; neighbours 4 O at 1.49–1.59 Å
P ×2; neighbours 4 O at 1.48–1.58 Å
O ×2; neighbours 2 P at 1.59 Å
O ×2; neighbours 1 P at 1.48 Å, 1 Nb at 2.19 Å
O ×2; neighbours 1 P at 1.49 Å, 1 Nb at 2.14 Å
O ×2; neighbours 1 P at 1.49 Å, 1 Nb at 2.21 Å
O ×2; neighbours 2 P at 1.58–1.62 Å
O ×2; neighbours 1 P at 1.47 Å, 1 Li at 1.84 Å
O ×2; neighbours 2 P at 1.57 Å
O ×2; neighbours 1 P at 1.48 Å, 1 Nb at 2.18 Å
O ×2; neighbours 1 P at 1.50 Å, 1 Li at 1.97 Å, 1 Nb at 2.21 Å
O ×2; neighbours 1 P at 1.49 Å, 1 Nb at 2.20 Å, 1 Li at 2.27 Å
O ×2; neighbours 2 P at 1.58 Å
O ×2; neighbours 1 P at 1.49 Å, 1 Li at 1.96 Å, 1 Nb at 2.31 Å
Volume 216.6 Å³ per formula unit, formation energy -43.49 eV per formula unit